# Crystal structures (calculated, machine-learned potential, ±0.05 eV per atom)

### Pb3SbN
Space group Cm (No. 8), 20 atoms in the conventional cell
Cell: a = 12.762 Å, b = 6.876 Å, c = 7.092 Å, β = 123.28 °
Sb ×4 at 0.9745 0.2488 0.9728; neighbours 5 Pb at 3.18–3.27 Å
Pb ×2 at 0.7604 0.0000 0.5371; neighbours 1 N at 2.25 Å, 2 Sb at 3.27 Å
Pb ×2 at 0.6893 0.5000 0.9735; neighbours 1 N at 2.25 Å, 2 Sb at 3.23 Å
Pb ×2 at 0.7611 0.5000 0.5381; neighbours 1 N at 2.25 Å, 2 Sb at 3.27 Å
Pb ×2 at 0.6885 0.0000 0.9732; neighbours 1 N at 2.25 Å, 2 Sb at 3.23 Å
Pb ×4 at 0.9698 0.2499 0.4171; neighbours 2 N at 2.27 Å, 1 Sb at 3.18 Å
N ×2 at 0.6059 0.5000 0.5992; neighbours 4 Pb at 2.25–2.28 Å
N ×2 at 0.6056 0.0000 0.5990; neighbours 4 Pb at 2.25–2.27 Å
Volume 130.1 Å³ per formula unit, formation energy 1.78 eV per formula unit

---

### Pb2Si5N8
Space group Pbca (No. 61), 120 atoms in the conventional cell
Cell: a = 9.783 Å, b = 13.691 Å, c = 10.859 Å
Si ×8 at 0.2629 0.8364 0.6049; neighbours 4 N at 1.72–1.75 Å
Si ×8 at 0.2673 0.7228 0.8386; neighbours 4 N at 1.72–1.78 Å
Si ×8 at 0.5223 0.8346 0.7450; neighbours 4 N at 1.71–1.75 Å
Si ×8 at 0.4975 0.7917 0.0248; neighbours 4 N at 1.70–1.79 Å
Si ×8 at 0.3619 0.9659 0.1812; neighbours 4 N at 1.71–1.77 Å
Pb ×8 at 0.3362 0.9830 0.8990; neighbours 6 N at 2.42–3.03 Å
Pb ×8 at 0.4272 0.0754 0.6110; neighbours 5 N at 2.32–3.13 Å
N ×8 at 0.2478 0.0386 0.0947; neighbours 2 Si at 1.72–1.77 Å, 2 Pb at 2.32–2.42 Å
N ×8 at 0.4691 0.9051 0.0836; neighbours 2 Si at 1.70 Å, 2 Pb at 2.45–2.62 Å
N ×8 at 0.2563 0.8890 0.2662; neighbours 2 Si at 1.72–1.74 Å, 2 Pb at 2.44–2.51 Å
N ×8 at 0.5429 0.9579 0.7276; neighbours 2 Si at 1.71 Å, 2 Pb at 2.34–2.77 Å
N ×8 at 0.3503 0.7213 0.9844; neighbours 3 Si at 1.75–1.79 Å, 1 Pb at 3.13 Å
N ×8 at 0.6038 0.7689 0.6299; neighbours 3 Si at 1.73–1.75 Å
N ×8 at 0.3500 0.8023 0.7386; neighbours 3 Si at 1.74 Å, 1 Pb at 3.03 Å
N ×8 at 0.5919 0.7983 0.8865; neighbours 3 Si at 1.75 Å, 1 Pb at 3.06 Å
Volume 181.8 Å³ per formula unit, formation energy -11.91 eV per formula unit

---

### Pb5Si2N6
Space group C2/c (No. 15), 52 atoms in the conventional cell
Cell: a = 10.185 Å, b = 7.195 Å, c = 12.810 Å, β = 107.45 °
Si ×8 at 0.3206 0.6531 0.5748; neighbours 4 N at 1.75–1.78 Å, 1 Si at 2.46 Å
Pb ×4 at 0.5000 0.9183 0.7500; neighbours 4 N at 2.34–2.91 Å
Pb ×8 at 0.1117 0.6756 0.0214; neighbours 3 N at 2.21–2.98 Å
Pb ×8 at 0.1145 0.8911 0.6873; neighbours 3 N at 2.30–2.37 Å
N ×8 at 0.2465 0.5047 0.6490; neighbours 1 Si at 1.75 Å, 2 Pb at 2.21–2.30 Å
N ×8 at 0.2480 0.8798 0.5688; neighbours 2 Si at 1.78 Å, 3 Pb at 2.32–2.98 Å
N ×8 at 0.9994 0.1756 0.6280; neighbours 1 Si at 1.75 Å, 3 Pb at 2.29–2.37 Å
Volume 223.9 Å³ per formula unit, formation energy 1.50 eV per formula unit